Relaxed crystal structures (calculated, machine-learned potential, ±0.07 eV/atom)

### UWC2
Space group Pnma (No. 62), 16 atoms in the conventional cell
Cell: a = 5.649 Å, b = 3.228 Å, c = 10.927 Å
U ×4 at 0.5818 0.7500 0.3579
W ×4 at 0.9198 0.7500 0.6017
C ×4 at 0.6632 0.7500 0.7457
C ×4 at 0.2490 0.7500 0.4932
Volume 49.8 Å³ per formula unit, formation energy -0.441 eV/atom

### UW2C2
Space group Pmn2_1 (No. 31), 20 atoms in the conventional cell
Cell: a = 3.439 Å, b = 9.267 Å, c = 9.649 Å
U ×2 at 0.0000 0.0517 0.0403
U ×2 at 0.0000 0.6516 0.4707
W ×2 at 0.5000 0.9662 0.2648
W ×2 at 0.0000 0.3304 0.6431
W ×2 at 0.0000 0.4652 0.2343
W ×2 at 0.0000 0.1837 0.3563
C ×2 at 0.5000 0.8814 0.0619
C ×2 at 0.5000 0.7255 0.6479
C ×2 at 0.5000 0.6006 0.9331
C ×2 at 0.0000 0.2330 0.8475
Volume 76.9 Å³ per formula unit, formation energy 0.519 eV/atom

### V3C2
Space group P-3m1 (No. 164), 20 atoms in the conventional cell
Cell: a = 2.926 Å, c = 27.596 Å
V ×2 at 0.3333 0.6667 0.5412
V ×2 at 0.0000 0.0000 0.8744
V ×2 at 0.6667 0.3333 0.2115
V ×2 at 0.3333 0.6667 0.3782
V ×2 at 0.0000 0.0000 0.7057
V ×2 at 0.6667 0.3333 0.0426
C ×2 at 0.6667 0.3333 0.8315
C ×2 at 0.0000 0.0000 0.5811
C ×2 at 0.6667 0.3333 0.9207
C ×2 at 0.3333 0.6667 0.2575
Volume 51.2 Å³ per formula unit, formation energy -0.406 eV/atom

### V6C5
Space group P3_112 (No. 151), 33 atoms in the conventional cell
Cell: a = 5.078 Å, c = 14.322 Å
V ×6 at 0.7786 0.5319 0.4149
V ×6 at 0.1104 0.5305 0.7489
V ×6 at 0.1336 0.8887 0.5897
C ×3 at 0.4400 0.2200 0.0000
C ×3 at 0.1116 0.5558 0.0000
C ×3 at 0.7829 0.8914 0.0000
C ×3 at 0.4414 0.2207 0.5000
C ×3 at 0.1093 0.5546 0.5000
Volume 106.6 Å³ per formula unit, formation energy -0.578 eV/atom